Relaxed crystal structures (computed, ±3 kJ/mol per atom)

P2O9
Space group P2_12_12_1 (No. 19), 88 atoms in the conventional cell
Cell: a = 8.231 Å, b = 9.048 Å, c = 14.087 Å
P ×4 at 0.7400 0.4455 0.5614
P ×4 at 0.7061 0.7560 0.5698
P ×4 at 0.4927 0.5809 0.6860
P ×4 at 0.8234 0.5903 0.7366
O ×4 at 0.7406 0.6085 0.5127
O ×4 at 0.5589 0.4647 0.6077
O ×4 at 0.8480 0.4659 0.6541
O ×4 at 0.5370 0.7268 0.6238
O ×4 at 0.8187 0.7273 0.6634
O ×4 at 0.6354 0.5749 0.7628
O ×4 at 0.6959 0.2707 0.5511
O ×4 at 0.8339 0.2407 0.4896
O ×4 at 0.8735 0.3963 0.4808
O ×4 at 0.8397 0.8824 0.5427
O ×4 at 0.7432 0.9436 0.4659
O ×4 at 0.6042 0.8529 0.4897
O ×4 at 0.3522 0.6825 0.7370
O ×4 at 0.2636 0.5552 0.7723
O ×4 at 0.3636 0.4527 0.7182
O ×4 at 0.9035 0.7044 0.8135
O ×4 at 0.9552 0.5868 0.8767
O ×4 at 0.9124 0.4729 0.8088
Volume 131.1 Å³ per formula unit, formation energy -1102 kJ/mol

P2O5
Space group Fdd2 (No. 43), 56 atoms in the conventional cell
Cell: a = 8.096 Å, b = 16.275 Å, c = 5.222 Å
P ×16 at 0.0815 0.5751 0.6042
O ×16 at 0.1657 0.5558 0.3681
O ×8 at 0.2500 0.7500 0.9989
O ×16 at 0.4322 0.6373 0.0812
Volume 86.0 Å³ per formula unit, formation energy -1516 kJ/mol

P4O9
Space group R-3c (No. 167), 156 atoms in the conventional cell
Cell: a = 9.570 Å, c = 24.646 Å
P ×12 at 0.3333 0.6667 0.2405
P ×36 at 0.7990 0.5243 0.0044
O ×36 at 0.4526 0.8367 0.2746
O ×36 at 0.8346 0.3844 0.0235
O ×36 at 0.9106 0.6798 0.0267
Volume 162.9 Å³ per formula unit, formation energy -2694 kJ/mol

---

RPO4 in Pnma (No. 62): R = V, Cr, Mn, Fe and Co (±0.7 kcal/mol per atom)

- VPO4: a 8.636 Å, b 6.415 Å, c 4.675 Å, formation energy -359 kcal/mol
- CrPO4: a 8.579 Å, b 6.245 Å, c 4.642 Å, formation energy -341 kcal/mol
- MnPO4: a 8.472 Å, b 6.485 Å, c 4.710 Å, formation energy -326 kcal/mol
- FePO4: a 8.604 Å, b 6.437 Å, c 4.688 Å, formation energy -306 kcal/mol
- CoPO4: a 8.578 Å, b 6.443 Å, c 4.660 Å, formation energy -267 kcal/mol

---

Relaxed crystal structures

### Na9Mg4Ta2P9O36
Space group P1 (No. 1), 360 atoms in the conventional cell
Cell: a = 8.825 Å, b = 21.650 Å, c = 23.244 Å, α = 90.14 °, β = 100.93 °, γ = 90.03 °
Na: neighbours 6 to 9 O at 2.21–3.04 Å
Mg: neighbours 6 O at 1.92–2.30 Å
Ta: neighbours 6 O at 1.86–2.07 Å
P: neighbours 4 O at 1.48–1.62 Å
O: neighbours 1 P at 1.48–1.62 Å, 0 to 1 Mg at 1.92–2.30 Å, 0 to 3 Na at 2.21–3.04 Å, 0 to 1 Ta at 1.86–2.07 Å
Volume 726.7 Å³ per formula unit, formation energy -3802 kcal/mol

---

### Li3ZnCPO7
Space group P2_1 (No. 4), 26 atoms in the conventional cell
Cell: a = 4.966 Å, b = 6.378 Å, c = 8.277 Å, β = 91.29 °
Li ×2 at 0.9607 0.5192 0.9972
Li ×2 at 0.5830 0.2228 0.1826
Li ×2 at 0.5532 0.3976 0.5284
Zn ×2 at 0.9560 0.7462 0.2830
P ×2 at 0.0399 0.2479 0.3357
C ×2 at 0.4670 0.7372 0.1253
O ×2 at 0.6358 0.7114 0.0132
O ×2 at 0.2140 0.7533 0.0880
O ×2 at 0.9240 0.0612 0.2380
O ×2 at 0.9534 0.4375 0.2329
O ×2 at 0.5444 0.7492 0.2738
O ×2 at 0.3437 0.2268 0.3657
O ×2 at 0.8964 0.2643 0.4982
Volume 131.1 Å³ per formula unit, formation energy -685 kcal/mol

---

Reactions of solids, 0 K

P2O5 + WO3 → WP2O8   -0.73 ± 0.18 eV
MnO + 3 CaO → Ca3MnO4   0.12 ± 0.13 eV
2 BaO + Sb2O3 → Ba2Sb2O5   -2.36 ± 0.15 eV
10 TlCl + 3 HgCl2 → Tl10Hg3Cl16   -0.52 ± 0.2 eV